Crystal structure (computed, ±0.7 kcal/mol per atom)

PrMoBrO4
Space group P-1 (No. 2), 28 atoms in the conventional cell
Cell: a = 6.942 Å, b = 7.395 Å, c = 11.142 Å, α = 105.91 °, β = 106.34 °, γ = 92.74 °
Pr ×2; neighbours 5 O at 2.38–2.61 Å, 3 Br at 2.97 Å
Pr ×2; neighbours 7 O at 2.39–2.79 Å, 1 Br at 3.01 Å
Mo ×2; neighbours 4 O at 1.74–1.80 Å
Mo ×2; neighbours 4 O at 1.74–1.80 Å
Br ×2; neighbours 2 Pr at 2.97 Å
Br ×2; neighbours 2 Pr at 2.98–3.01 Å
O ×2; neighbours 1 Mo at 1.74 Å, 1 Pr at 2.39 Å
O ×2; neighbours 1 Mo at 1.74 Å, 1 Pr at 2.41 Å
O ×2; neighbours 1 Mo at 1.80 Å, 2 Pr at 2.39–2.61 Å
O ×2; neighbours 1 Mo at 1.79 Å, 2 Pr at 2.39–2.59 Å
O ×2; neighbours 1 Mo at 1.74 Å, 1 Pr at 2.41 Å
O ×2; neighbours 1 Mo at 1.78 Å, 2 Pr at 2.38–2.79 Å
O ×2; neighbours 1 Mo at 1.75 Å, 1 Pr at 2.39 Å
O ×2; neighbours 1 Mo at 1.80 Å, 2 Pr at 2.39–2.54 Å
Volume 130.7 Å³ per formula unit, formation energy -413 kcal/mol